Mixtures of solids and their lowest-energy products at 0 K (computed, machine-learned potential)

3 Rb2S + 2 La → 5 Rb + LaS + RbLaS2   -240 ± 40 kJ/mol
NiF2 + MoF6: no products of lower energy found
SrCl2 + Hg: no products of lower energy found
3 TcI4 + 4 La → 3 Tc + 4 LaI3   -2518 ± 40 kJ/mol
2 HF + CaF2 → CaH2F4   -32 ± 20 kJ/mol
3 CeF4 + Tb → 3 CeF3 + TbF3   -1114 ± 30 kJ/mol
HfF4 + Ni: no products of lower energy found
Cs2Se + Tb2Se3: no products of lower energy found